Crystal structure (calculated, ±0.07 eV/atom)

### BaPa3
Space group I4/mmm (No. 139), 8 atoms in the conventional cell
Cell: a = 4.829 Å, c = 9.566 Å
Ba ×2 at 0.5000 0.5000 0.5000; neighbours 14 Pa at 3.40–4.78 Å, 4 Ba at 4.83 Å
Pa ×4 at 0.0000 0.5000 0.2500; neighbours 14 Pa at 3.40–4.83 Å, 4 Ba at 3.40 Å
Pa ×2 at 0.5000 0.5000 0.0000; neighbours 12 Pa at 3.40–4.83 Å, 6 Ba at 3.41–4.78 Å
Volume 111.5 Å³ per formula unit, formation energy 0.610 eV/atom
Same arrangement of atoms: HoNp3